Relaxed crystal structures (calculated, ±0.05 eV/atom)

### RuH2N2Cl5O
Space group P1 (No. 1), 44 atoms in the conventional cell
Cell: a = 6.606 Å, b = 9.597 Å, c = 13.392 Å, α = 90.60 °, β = 90.09 °, γ = 90.35 °
H ×1; neighbours 1 O at 0.97 Å
H ×1; neighbours 1 O at 0.97 Å
H ×1; neighbours 1 O at 0.97 Å
H ×1; neighbours 1 O at 0.97 Å
H ×1; neighbours 1 O at 0.97 Å
H ×1; neighbours 1 O at 0.97 Å
H ×1; neighbours 1 O at 0.97 Å
H ×1; neighbours 1 O at 0.97 Å
Ru ×1; neighbours 1 O at 2.17 Å, 5 Cl at 2.19–2.30 Å
Ru ×1; neighbours 1 O at 2.16 Å, 5 Cl at 2.19–2.31 Å
Ru ×1; neighbours 1 O at 2.17 Å, 5 Cl at 2.19–2.30 Å
Ru ×1; neighbours 1 O at 2.16 Å, 5 Cl at 2.19–2.31 Å
N ×1
N ×1
N ×1
N ×1
N ×1
N ×1
N ×1
N ×1
Cl ×1; neighbours 1 Ru at 2.28 Å
Cl ×1; neighbours 1 Ru at 2.28 Å
Cl ×1; neighbours 1 Ru at 2.28 Å
Cl ×1; neighbours 1 Ru at 2.28 Å
Cl ×1; neighbours 1 Ru at 2.19 Å
Cl ×1; neighbours 1 Ru at 2.19 Å
Cl ×1; neighbours 1 Ru at 2.19 Å
Cl ×1; neighbours 1 Ru at 2.19 Å
Cl ×1; neighbours 1 Ru at 2.26 Å
Cl ×1; neighbours 1 Ru at 2.26 Å
Cl ×1; neighbours 1 Ru at 2.26 Å
Cl ×1; neighbours 1 Ru at 2.26 Å
Cl ×1; neighbours 1 Ru at 2.30 Å
Cl ×1; neighbours 1 Ru at 2.31 Å
Cl ×1; neighbours 1 Ru at 2.30 Å
Cl ×1; neighbours 1 Ru at 2.26 Å
Cl ×1; neighbours 1 Ru at 2.27 Å
Cl ×1; neighbours 1 Ru at 2.31 Å
Cl ×1; neighbours 1 Ru at 2.27 Å
Cl ×1; neighbours 1 Ru at 2.26 Å
O ×1; neighbours 2 H at 0.97 Å, 1 Ru at 2.17 Å
O ×1; neighbours 2 H at 0.97 Å, 1 Ru at 2.16 Å
O ×1; neighbours 2 H at 0.97 Å, 1 Ru at 2.17 Å
O ×1; neighbours 2 H at 0.97 Å, 1 Ru at 2.16 Å
Volume 212.2 Å³ per formula unit, formation energy 0.373 eV/atom

---

### Sr2Ru3O10
Space group C2 (No. 5), 30 atoms in the conventional cell
Cell: a = 10.898 Å, b = 5.677 Å, c = 6.468 Å, β = 105.15 °
Sr ×4; neighbours 9 O at 2.49–3.08 Å
Ru ×2; neighbours 6 O at 1.92–1.96 Å, 1 Ru at 2.64 Å
Ru ×2; neighbours 6 O at 1.93–1.98 Å, 1 Ru at 2.64 Å
Ru ×2; neighbours 6 O at 1.79–2.00 Å
O ×4; neighbours 2 Ru at 1.93–1.96 Å, 1 Sr at 2.49 Å
O ×4; neighbours 2 Ru at 1.94 Å, 1 Sr at 2.66 Å
O ×4; neighbours 1 Ru at 1.79 Å, 3 Sr at 2.64–3.08 Å
O ×4; neighbours 2 Ru at 1.91–1.98 Å, 2 Sr at 2.52–2.78 Å
O ×4; neighbours 2 Ru at 1.92–2.00 Å, 2 Sr at 2.49–2.77 Å
Volume 193.1 Å³ per formula unit, formation energy -1.512 eV/atom

---

### ZrTiFe4
Space group P-3m1 (No. 164), 12 atoms in the conventional cell
Cell: a = 4.912 Å, c = 7.971 Å
Zr ×2; neighbours 12 Fe at 2.87–2.94 Å, 1 Ti at 3.00 Å, 3 Zr at 3.04 Å
Ti ×2; neighbours 12 Fe at 2.76–2.88 Å, 3 Ti at 2.97 Å, 1 Zr at 3.00 Å
Fe ×1; neighbours 6 Fe at 2.42 Å, 6 Ti at 2.87 Å
Fe ×1; neighbours 6 Fe at 2.49 Å, 6 Zr at 2.89 Å
Fe ×6; neighbours 6 Fe at 2.42–2.49 Å, 3 Ti at 2.76–2.88 Å, 3 Zr at 2.87–2.94 Å
Volume 83.3 Å³ per formula unit, formation energy -0.233 eV/atom
Same arrangement of atoms: TbThRe4, MgYAl4, TaFe4Al, TaMoCo4

---

### CeUTe6
Space group Amm2 (No. 38), 16 atoms in the conventional cell
Cell: a = 4.357 Å, b = 4.357 Å, c = 25.361 Å
Ce ×2; neighbours 9 Te at 3.24–3.32 Å, 4 Ce at 4.36 Å
U ×2; neighbours 9 Te at 3.22–3.24 Å, 4 U at 4.36 Å
Te ×2; neighbours 1 U at 3.22 Å, 4 Ce at 3.24 Å
Te ×2; neighbours 4 U at 3.22 Å, 1 Ce at 3.30 Å
Te ×2; neighbours 4 Te at 3.08 Å, 2 U at 3.23 Å
Te ×2; neighbours 4 Te at 3.08 Å, 2 Ce at 3.32 Å
Te ×2; neighbours 4 Te at 3.08 Å, 2 Ce at 3.32 Å
Te ×2; neighbours 4 Te at 3.08 Å, 2 U at 3.24 Å
Volume 240.7 Å³ per formula unit, formation energy -1.028 eV/atom

---

### Sr4Bi2O
Space group I4mm (No. 107), 14 atoms in the conventional cell
Cell: a = 4.974 Å, c = 17.420 Å
Sr ×2; neighbours 1 O at 2.75 Å, 5 Bi at 3.42–3.55 Å
Sr ×2; neighbours 1 O at 3.11 Å, 5 Bi at 3.32–3.56 Å
Sr ×4; neighbours 2 O at 2.49 Å, 4 Bi at 3.46–3.48 Å
Bi ×2; neighbours 9 Sr at 3.42–3.56 Å
Bi ×2; neighbours 9 Sr at 3.32–3.55 Å
O ×2; neighbours 6 Sr at 2.49–3.11 Å
Volume 215.5 Å³ per formula unit, formation energy -1.713 eV/atom

---

### Ba2Cd3V4O15
Space group P2_12_12_1 (No. 19), 96 atoms in the conventional cell
Cell: a = 7.168 Å, b = 9.891 Å, c = 19.367 Å
Ba ×4; neighbours 11 O at 2.54–3.59 Å
Ba ×4; neighbours 12 O at 2.69–3.55 Å
V ×4; neighbours 4 O at 1.66–1.82 Å
V ×4; neighbours 4 O at 1.67–1.78 Å
V ×4; neighbours 4 O at 1.63–1.81 Å
V ×4; neighbours 4 O at 1.68–1.74 Å
Cd ×4; neighbours 6 O at 2.25–2.52 Å
Cd ×4; neighbours 5 O at 2.17–2.35 Å
Cd ×4; neighbours 6 O at 2.23–2.40 Å
O ×4; neighbours 1 V at 1.68 Å, 3 Ba at 2.78–3.14 Å
O ×4; neighbours 1 V at 1.68 Å, 2 Ba at 2.54–2.69 Å
O ×4; neighbours 1 V at 1.74 Å, 2 Cd at 2.28–2.39 Å, 1 Ba at 2.75 Å
O ×4; neighbours 1 V at 1.73 Å, 2 Cd at 2.24–2.35 Å, 1 Ba at 2.94 Å
O ×4; neighbours 1 V at 1.66 Å, 1 Cd at 2.20 Å, 1 Ba at 2.83 Å
O ×4; neighbours 1 V at 1.72 Å, 2 Cd at 2.32–2.37 Å, 1 Ba at 3.11 Å
O ×4; neighbours 2 V at 1.81 Å, 2 Ba at 2.66–2.92 Å
O ×4; neighbours 1 V at 1.63 Å, 2 Ba at 2.75–2.81 Å
O ×4; neighbours 1 V at 1.74 Å, 2 Cd at 2.23–2.31 Å, 1 Ba at 3.59 Å
O ×4; neighbours 1 V at 1.70 Å, 1 Cd at 2.30 Å, 2 Ba at 2.79–3.11 Å
O ×4; neighbours 1 V at 1.78 Å, 2 Cd at 2.19–2.25 Å, 1 Ba at 3.55 Å
O ×4; neighbours 1 V at 1.68 Å, 2 Cd at 2.40–2.52 Å, 1 Ba at 3.06 Å
O ×4; neighbours 1 V at 1.71 Å, 1 Cd at 2.27 Å, 1 Ba at 2.71 Å
O ×4; neighbours 1 V at 1.67 Å, 3 Ba at 2.74–3.47 Å
O ×4; neighbours 1 V at 1.78 Å, 2 Cd at 2.17–2.25 Å, 1 Ba at 3.34 Å
Volume 343.3 Å³ per formula unit, formation energy -2.436 eV/atom

* * *

LiH6NO6
Space group Cmcm (No. 63), 56 atoms in the conventional cell
Cell: a = 6.629 Å, b = 12.568 Å, c = 5.947 Å
Li ×4 at 0.5000 0.0000 0.5000
H ×8 at 0.0000 0.1897 0.6202
H ×8 at 0.2888 0.4158 0.7500
H ×8 at 0.8086 0.0384 0.7500
N ×4 at 0.5000 0.2167 0.7500
O ×8 at 0.5000 0.1690 0.5669
O ×8 at 0.2894 0.0193 0.2500
O ×4 at 0.0000 0.1827 0.2500
O ×4 at 0.5000 0.3569 0.2500
Volume 123.9 Å³ per formula unit, formation energy -1.092 eV/atom

CaFeGe2O6
Space group C2/c (No. 15), 40 atoms in the conventional cell
Cell: a = 10.144 Å, b = 8.995 Å, c = 5.408 Å, β = 104.03 °
Ca ×4 at 0.0000 0.3047 0.7500
Fe ×4 at 0.0000 0.9112 0.7500
Ge ×8 at 0.2142 0.5981 0.7718
O ×8 at 0.1421 0.4678 0.5215
O ×8 at 0.1346 0.2401 0.1538
O ×8 at 0.3887 0.5936 0.8594
Volume 119.7 Å³ per formula unit, formation energy -2.260 eV/atom

CuNpSe2
Space group P2_1/c (No. 14), 16 atoms in the conventional cell
Cell: a = 6.668 Å, b = 7.398 Å, c = 7.068 Å, β = 97.25 °
Np ×4 at 0.3052 0.9520 0.1969
Cu ×4 at 0.0721 0.3403 0.0496
Se ×4 at 0.5800 0.7755 0.5005
Se ×4 at 0.1004 0.6097 0.2820
Volume 86.5 Å³ per formula unit, formation energy -1.258 eV/atom